## Crystal structure (calculated, machine-learned potential, ±1.2 kcal/mol per atom)

Pr2Co5Ni5
Space group Pmmm (No. 47), 12 atoms in the conventional cell
Cell: a = 3.951 Å, b = 5.000 Å, c = 8.564 Å
Pr ×1 at 0.0000 0.5000 0.5000; neighbours 6 Co at 2.87–2.92 Å, 12 Ni at 3.17–3.19 Å, 8 Pr at 3.95–5.00 Å
Pr ×1 at 0.0000 0.0000 0.0000; neighbours 10 Co at 2.85–3.19 Å, 8 Ni at 3.17 Å, 8 Pr at 3.95–5.00 Å
Co ×2 at 0.0000 0.5000 0.8414; neighbours 5 Co at 2.40–2.93 Å, 4 Ni at 2.47 Å, 3 Pr at 2.85–2.92 Å
Co ×2 at 0.0000 0.0000 0.3359; neighbours 6 Ni at 2.42–2.45 Å, 3 Co at 2.81–2.93 Å, 3 Pr at 2.87 Å
Co ×1 at 0.5000 0.5000 0.0000; neighbours 4 Co at 2.40 Å, 4 Ni at 2.48 Å, 4 Pr at 3.19 Å
Ni ×1 at 0.5000 0.0000 0.5000; neighbours 4 Co at 2.42 Å, 4 Ni at 2.48 Å, 4 Pr at 3.19 Å
Ni ×4 at 0.5000 0.7504 0.7497; neighbours 5 Co at 2.45–2.48 Å, 3 Ni at 2.48–2.50 Å, 4 Pr at 3.17 Å
Volume 169.2 Å³ per formula unit, formation energy -38 kcal/mol